Numbers of F neighbours of La, 42 sites with F alone (calculated)

| neighbours | share |
| --- | --- |
| 5 | 2% |
| 6 | 2% |
| 7 | 5% |
| 8 | 29% |
| 9 | 24% |
| 10 | 12% |
| 11 | 24% |
| 12 | 2% |